# Relaxed crystal structure (computed, from a machine-learned potential, ±0.03 eV per atom)

Ba3GeO5
Space group R3m (No. 160), 81 atoms in the conventional cell
Cell: a = 7.928 Å, c = 28.473 Å
Ba ×9 at 0.4903 0.5097 0.2249; neighbours 6 O at 2.65–2.74 Å
Ba ×9 at 0.6565 0.8283 0.1097; neighbours 6 O at 2.66–2.92 Å
Ba ×9 at 0.1711 0.3421 0.3321; neighbours 6 O at 2.63–2.85 Å
Ge ×3 at 0.0000 0.0000 0.0012; neighbours 4 O at 1.75 Å
Ge ×3 at 0.0000 0.0000 0.2199; neighbours 4 O at 1.75 Å
Ge ×3 at 0.6667 0.3333 0.1176; neighbours 4 O at 1.76 Å
O ×9 at 0.5456 0.4544 0.0969; neighbours 1 Ge at 1.76 Å, 3 Ba at 2.66–2.85 Å
O ×3 at 0.3333 0.6667 0.0431; neighbours 6 Ba at 2.67–2.92 Å
O ×9 at 0.1210 0.8790 0.2400; neighbours 1 Ge at 1.76 Å, 3 Ba at 2.65–2.71 Å
O ×3 at 0.0000 0.0000 0.0626; neighbours 1 Ge at 1.75 Å, 3 Ba at 2.71 Å
O ×3 at 0.0000 0.0000 0.1584; neighbours 1 Ge at 1.75 Å, 3 Ba at 2.73 Å
O ×3 at 0.6667 0.3333 0.1798; neighbours 1 Ge at 1.77 Å, 3 Ba at 2.74 Å
O ×9 at 0.5454 0.4546 0.3147; neighbours 1 Ge at 1.76 Å, 3 Ba at 2.67–2.68 Å
O ×3 at 0.3333 0.6667 0.2833; neighbours 6 Ba at 2.63–2.72 Å
O ×3 at 0.3333 0.6667 0.1667; neighbours 6 Ba at 2.72–2.75 Å
Volume 172.2 Å³ per formula unit, formation energy -25.23 eV per formula unit
Same arrangement of atoms: Ca3SiO5


# Relaxed crystal structures

Tm3CrS6
Space group Pnnm (No. 58), 40 atoms in the conventional cell
Cell: a = 13.088 Å, b = 15.753 Å, c = 3.703 Å
Tm ×4 at 0.5484 0.7792 0.5000; neighbours 8 S at 2.72–2.86 Å
Tm ×4 at 0.7569 0.5996 0.5000; neighbours 9 S at 2.70–3.66 Å
Tm ×4 at 0.3188 0.6472 0.5000; neighbours 7 S at 2.67–2.81 Å
Cr ×2 at 0.0000 0.0000 0.5000; neighbours 6 S at 2.40–2.44 Å
Cr ×2 at 0.0000 0.5000 0.5000; neighbours 6 S at 2.33–2.47 Å
S ×4 at 0.1203 0.6094 0.5000; neighbours 1 Cr at 2.33 Å, 4 Tm at 2.67–3.66 Å
S ×4 at 0.1883 0.7893 0.5000; neighbours 5 Tm at 2.70–2.82 Å
S ×4 at 0.1822 0.0200 0.5000; neighbours 1 Cr at 2.40 Å, 4 Tm at 2.73–2.82 Å
S ×4 at 0.5216 0.5991 0.5000; neighbours 2 Cr at 2.44 Å, 3 Tm at 2.76–3.08 Å
S ×4 at 0.1046 0.2533 0.5000; neighbours 5 Tm at 2.69–2.94 Å
S ×4 at 0.4164 0.9234 0.5000; neighbours 2 Cr at 2.47 Å, 3 Tm at 2.81–2.85 Å
Volume 190.9 Å³ per formula unit, formation energy -20.12 eV per formula unit

---

Li9Co5Mn2O16
Space group C2 (No. 5), 64 atoms in the conventional cell
Cell: a = 9.706 Å, b = 5.622 Å, c = 9.517 Å, β = 99.76 °
Li ×4 at 0.1223 0.2649 0.7341; neighbours 6 O at 1.95–2.26 Å
Li ×4 at 0.8755 0.7359 0.2662; neighbours 6 O at 1.94–2.25 Å
Li ×4 at 0.3713 0.5028 0.7367; neighbours 6 O at 1.91–2.19 Å
Li ×4 at 0.8784 0.4972 0.7315; neighbours 6 O at 1.97–2.24 Å
Li ×2 at 0.0000 0.5002 0.5000; neighbours 6 O at 2.00 Å
Mn ×2 at 0.0000 0.9998 0.5000; neighbours 6 O at 1.90–1.92 Å
Mn ×2 at 0.0000 0.7503 0.0000; neighbours 6 O at 1.90 Å
Co ×4 at 0.7500 0.4996 0.0002; neighbours 6 O at 1.90–1.92 Å
Co ×4 at 0.2501 0.2502 0.5002; neighbours 6 O at 1.91–1.93 Å
Co ×2 at 0.0000 0.2496 0.0000; neighbours 6 O at 1.90–1.92 Å
O ×4 at 0.9343 0.2373 0.6142; neighbours 1 Mn at 1.90 Å, 4 Li at 1.93–2.00 Å, 1 Co at 1.93 Å
O ×4 at 0.1846 0.2504 0.1067; neighbours 3 Co at 1.90 Å, 3 Li at 2.17–2.23 Å
O ×4 at 0.9344 0.7633 0.6146; neighbours 1 Mn at 1.90 Å, 1 Co at 1.93 Å, 4 Li at 1.94–2.00 Å
O ×4 at 0.1932 0.5001 0.6141; neighbours 2 Co at 1.91 Å, 4 Li at 1.91–2.00 Å
O ×4 at 0.4349 0.4982 0.1076; neighbours 1 Mn at 1.90 Å, 2 Co at 1.91 Å, 3 Li at 2.19–2.26 Å
O ×4 at 0.6847 0.5001 0.6105; neighbours 1 Mn at 1.92 Å, 2 Co at 1.93 Å, 3 Li at 2.03–2.05 Å
O ×4 at 0.9356 0.5012 0.1095; neighbours 1 Mn at 1.91 Å, 2 Co at 1.92 Å, 3 Li at 2.14 Å
O ×4 at 0.1838 0.7489 0.1082; neighbours 1 Mn at 1.90 Å, 2 Co at 1.91 Å, 3 Li at 2.18–2.24 Å
Volume 255.9 Å³ per formula unit, formation energy -60.65 eV per formula unit

---

Nb3O7F
Space group Pnma (No. 62), 44 atoms in the conventional cell
Cell: a = 15.528 Å, b = 10.365 Å, c = 3.810 Å
Nb ×4 at 0.4575 0.2500 0.9467; neighbours 6 O at 1.79–2.09 Å
Nb ×8 at 0.3335 0.5548 0.9992; neighbours 5 O at 1.77–2.29 Å, 1 F at 2.16 Å
O ×4 at 0.4702 0.2500 0.4811; neighbours 2 Nb at 1.79–2.05 Å
O ×8 at 0.4378 0.6245 0.0073; neighbours 2 Nb at 1.77–2.09 Å
O ×8 at 0.3760 0.1133 0.9908; neighbours 2 Nb at 1.86–1.91 Å
O ×8 at 0.2971 0.9518 0.4974; neighbours 3 Nb at 1.98–2.29 Å
F ×4 at 0.2854 0.7500 0.9942; neighbours 2 Nb at 2.16 Å
Volume 153.3 Å³ per formula unit, formation energy -31.45 eV per formula unit